# Relaxed crystal structure (calculated, ±3 kJ/mol per atom)

PbO
Space group Pbcm (No. 57), 8 atoms in the conventional cell
Cell: a = 5.871 Å, b = 5.450 Å, c = 4.700 Å
Pb ×4 at 0.2307 0.0107 0.2500
O ×4 at 0.8665 0.9080 0.2500
Volume 37.6 Å³ per formula unit, formation energy -217 kJ/mol